# Crystal structures (calculated, ±1.2 kcal/mol per atom)

### K3NbHOF7
Space group C2/c (No. 15), 52 atoms in the conventional cell
Cell: a = 8.786 Å, b = 13.769 Å, c = 6.786 Å, β = 93.35 °
K ×4; neighbours 10 F at 2.60–3.42 Å, 2 H at 2.69 Å
K ×8; neighbours 7 F at 2.58–2.95 Å, 1 O at 2.84 Å
Nb ×4; neighbours 1 O at 1.74 Å, 5 F at 1.95–2.07 Å
H ×4; neighbours 2 K at 2.69 Å
O ×4; neighbours 1 Nb at 1.74 Å, 2 K at 2.84 Å
F ×4; neighbours 1 Nb at 2.07 Å, 4 K at 2.63–3.42 Å
F ×8; neighbours 1 Nb at 1.95 Å, 3 K at 2.60–2.95 Å
F ×8; neighbours 1 Nb at 1.96 Å, 3 K at 2.68–2.80 Å
F ×8; neighbours 4 K at 2.58–3.15 Å
Volume 204.9 Å³ per formula unit, formation energy -888 kcal/mol

### Na3Hg
Space group P6_3/mmc (No. 194), 8 atoms in the conventional cell
Cell: a = 6.884 Å, c = 5.443 Å
Na ×6; neighbours 8 Na at 3.27–3.62 Å, 4 Hg at 3.31–3.44 Å
Hg ×2; neighbours 12 Na at 3.31–3.44 Å
Volume 111.7 Å³ per formula unit, formation energy -12 kcal/mol
Same arrangement of atoms: Li3Hg, Li3Zn, Sc3Tl, Sm3Dy

### Pb2Y2O7
Space group Fd-3m (No. 227), 88 atoms in the conventional cell
Cell: a = 10.587 Å
Y ×16; neighbours 8 O at 2.29–2.48 Å
Pb ×16; neighbours 6 O at 2.13 Å
O ×48; neighbours 2 Pb at 2.13 Å, 2 Y at 2.48 Å
O ×8; neighbours 4 Y at 2.29 Å
Volume 148.3 Å³ per formula unit, formation energy -604 kcal/mol
Same arrangement of atoms: Y2Hf2O7, Ho2Mn2O7, Sc2Ge2O7, Pr2Sn2O7

### CoP3O9
Space group Pccn (No. 56), 52 atoms in the conventional cell
Cell: a = 6.277 Å, b = 10.642 Å, c = 9.632 Å
Co ×4; neighbours 6 O at 1.87–2.04 Å
P ×4; neighbours 4 O at 1.49–1.56 Å
P ×8; neighbours 4 O at 1.48–1.60 Å
O ×8; neighbours 1 P at 1.49 Å, 1 Co at 1.87 Å
O ×8; neighbours 1 P at 1.48 Å, 1 Co at 2.04 Å
O ×8; neighbours 1 P at 1.48 Å, 1 Co at 2.00 Å
O ×8; neighbours 2 P at 1.56–1.59 Å
O ×4; neighbours 2 P at 1.60 Å
Volume 160.9 Å³ per formula unit, formation energy -649 kcal/mol

### CaTi2O4
Space group P1 (No. 1), 56 atoms in the conventional cell
Cell: a = 6.161 Å, b = 6.334 Å, c = 20.331 Å, α = 89.12 °, β = 81.69 °, γ = 61.19 °
Ca ×1; neighbours 4 O at 2.17–2.22 Å
Ca ×1; neighbours 6 O at 2.23–2.32 Å
Ca ×1; neighbours 4 O at 2.17–2.20 Å
Ca ×1; neighbours 6 O at 2.21–2.34 Å
Ca ×1; neighbours 6 O at 2.27–2.31 Å
Ca ×1; neighbours 6 O at 2.29–2.34 Å
Ca ×1; neighbours 6 O at 2.23–2.30 Å
Ca ×1; neighbours 6 O at 2.27–2.44 Å
Ti ×1; neighbours 6 O at 1.92–2.23 Å
Ti ×1; neighbours 6 O at 1.99–2.20 Å
Ti ×1; neighbours 6 O at 1.92–2.29 Å
Ti ×1; neighbours 4 O at 1.83–1.88 Å
Ti ×1; neighbours 6 O at 1.90–2.22 Å
Ti ×1; neighbours 4 O at 1.95–2.02 Å
Ti ×1; neighbours 4 O at 1.81–1.90 Å
Ti ×1; neighbours 6 O at 1.92–2.20 Å
Ti ×1; neighbours 6 O at 2.08–2.38 Å, 1 Ti at 2.77 Å
Ti ×1; neighbours 4 O at 1.94–1.99 Å
Ti ×1; neighbours 6 O at 2.08–2.37 Å, 1 Ti at 2.77 Å
Ti ×1; neighbours 6 O at 2.01–2.47 Å, 2 Ti at 2.72–2.76 Å
Ti ×1; neighbours 6 O at 2.00–2.53 Å, 2 Ti at 2.69–2.72 Å
Ti ×1; neighbours 4 O at 1.82–1.92 Å
Ti ×1; neighbours 6 O at 1.99–2.13 Å, 2 Ti at 2.69–2.76 Å
Ti ×1; neighbours 4 O at 1.91–1.99 Å
O ×1; neighbours 2 Ti at 1.99–2.02 Å, 2 Ca at 2.17–2.23 Å
O ×1; neighbours 2 Ti at 1.92–2.05 Å, 2 Ca at 2.17–2.24 Å
O ×1; neighbours 2 Ti at 1.92–2.06 Å, 2 Ca at 2.18–2.26 Å
O ×1; neighbours 3 Ti at 2.03–2.13 Å, 1 Ca at 2.22 Å
O ×1; neighbours 4 Ti at 2.02–2.29 Å
O ×1; neighbours 2 Ti at 1.92–1.99 Å, 2 Ca at 2.19–2.22 Å
O ×1; neighbours 3 Ti at 1.98–2.14 Å, 1 Ca at 2.32 Å
O ×1; neighbours 3 Ti at 1.88–2.18 Å, 1 Ca at 2.34 Å
O ×1; neighbours 2 Ti at 1.90–2.06 Å, 2 Ca at 2.18–2.21 Å
O ×1; neighbours 3 Ti at 1.97–2.14 Å, 1 Ca at 2.27 Å
O ×1; neighbours 3 Ti at 2.05 Å, 1 Ca at 2.20 Å
O ×1; neighbours 3 Ti at 1.98–2.18 Å, 1 Ca at 2.32 Å
O ×1; neighbours 2 Ti at 1.83–2.14 Å, 2 Ca at 2.27–2.29 Å
O ×1; neighbours 3 Ti at 1.97–2.22 Å, 1 Ca at 2.34 Å
O ×1; neighbours 2 Ti at 1.94–2.02 Å, 2 Ca at 2.26–2.29 Å
O ×1; neighbours 3 Ti at 1.90–2.24 Å, 1 Ca at 2.28 Å
O ×1; neighbours 2 Ti at 1.83–2.14 Å, 2 Ca at 2.27–2.30 Å
O ×1; neighbours 3 Ti at 1.95–2.18 Å, 1 Ca at 2.26 Å
O ×1; neighbours 3 Ti at 1.84–2.38 Å, 1 Ca at 2.33 Å
O ×1; neighbours 2 Ti at 1.94–2.00 Å, 2 Ca at 2.26–2.29 Å
O ×1; neighbours 3 Ti at 1.85–2.22 Å, 1 Ca at 2.44 Å
O ×1; neighbours 2 Ti at 1.81–2.18 Å, 2 Ca at 2.27–2.29 Å
O ×1; neighbours 2 Ti at 1.82–2.12 Å, 2 Ca at 2.27 Å
O ×1; neighbours 2 Ti at 2.00 Å, 2 Ca at 2.21–2.23 Å
O ×1; neighbours 2 Ti at 1.81–2.18 Å, 2 Ca at 2.28 Å
O ×1; neighbours 3 Ti at 1.99–2.08 Å, 1 Ca at 2.31 Å
O ×1; neighbours 3 Ti at 1.83–2.53 Å, 1 Ca at 2.32 Å
O ×1; neighbours 2 Ti at 1.82–2.12 Å, 2 Ca at 2.28 Å
O ×1; neighbours 4 Ti at 1.99–2.15 Å
O ×1; neighbours 3 Ti at 1.91–2.07 Å, 1 Ca at 2.27 Å
O ×1; neighbours 3 Ti at 1.92–2.09 Å, 1 Ca at 2.30 Å
O ×1; neighbours 3 Ti at 1.91–2.08 Å, 1 Ca at 2.28 Å
Volume 85.8 Å³ per formula unit, formation energy -495 kcal/mol

### TlBaMo2O6
Space group P1 (No. 1), 20 atoms in the conventional cell
Cell: a = 3.790 Å, b = 3.973 Å, c = 19.296 Å, α = 84.57 °, β = 84.46 °, γ = 90.00 °
Ba ×1; neighbours 9 O at 2.72–3.07 Å
Ba ×1; neighbours 9 O at 2.65–2.94 Å
Tl ×1; neighbours 5 O at 2.32–3.14 Å
Tl ×1; neighbours 4 O at 2.07–2.31 Å
Mo ×1; neighbours 6 O at 1.87–2.09 Å, 1 Mo at 2.57 Å
Mo ×1; neighbours 4 O at 1.90–2.05 Å, 1 Mo at 2.38 Å
Mo ×1; neighbours 6 O at 1.90–2.08 Å, 1 Mo at 2.57 Å
Mo ×1; neighbours 5 O at 1.85–2.50 Å, 1 Mo at 2.38 Å
O ×1; neighbours 2 Mo at 1.97–2.05 Å, 2 Ba at 2.78 Å
O ×1; neighbours 4 Mo at 1.97–2.50 Å
O ×1; neighbours 4 Tl at 2.07–3.14 Å, 1 Ba at 3.05 Å
O ×1; neighbours 2 Mo at 1.85–1.95 Å
O ×1; neighbours 3 Tl at 2.31 Å, 1 Ba at 2.65 Å
O ×1; neighbours 2 Mo at 1.90 Å, 2 Ba at 3.05–3.07 Å
O ×1; neighbours 3 Mo at 1.97–2.09 Å, 2 Ba at 2.98 Å
O ×1; neighbours 1 Tl at 2.09 Å, 4 Ba at 2.76–2.83 Å
O ×1; neighbours 2 Mo at 1.90–1.92 Å, 2 Ba at 2.90–2.94 Å
O ×1; neighbours 2 Mo at 1.87–1.92 Å
O ×1; neighbours 3 Mo at 2.03–2.07 Å
O ×1; neighbours 1 Mo at 1.93 Å, 4 Ba at 2.72–2.83 Å, 1 Tl at 3.06 Å
Volume 143.9 Å³ per formula unit, formation energy -430 kcal/mol


# Crystal structures (±0.05 eV/atom)

LiVCO4
Space group P2_1/c (No. 14), 28 atoms in the conventional cell
Cell: a = 3.090 Å, b = 9.217 Å, c = 9.180 Å, β = 91.34 °
Li ×4 at 0.7532 0.8071 0.9058
V ×4 at 0.7590 0.0599 0.3811
C ×4 at 0.7457 0.1305 0.8356
O ×4 at 0.7503 0.8859 0.4970
O ×4 at 0.7624 0.2498 0.7614
O ×4 at 0.7400 0.0069 0.7602
O ×4 at 0.7387 0.1273 0.9700
Volume 65.3 Å³ per formula unit, formation energy −2.114 eV/atom

MoW3Te4Se2S2
Space group P3m1 (No. 156), 12 atoms in the conventional cell
Cell: a = 3.355 Å, c = 36.908 Å
Te ×1 at 0.3333 0.6667 0.3307
Te ×1 at 0.6667 0.3333 0.4232
Te ×1 at 0.6667 0.3333 0.5245
Te ×1 at 0.3333 0.6667 0.2293
Mo ×1 at 0.3333 0.6667 0.0969
W ×1 at 0.3333 0.6667 0.4739
W ×1 at 0.6667 0.3333 0.2799
W ×1 at 0.6667 0.3333 0.6522
Se ×1 at 0.6667 0.3333 0.0525
Se ×1 at 0.6667 0.3333 0.1413
S ×1 at 0.3333 0.6667 0.6930
S ×1 at 0.3333 0.6667 0.6114
Volume 359.8 Å³ per formula unit, formation energy −0.401 eV/atom

SrMg2Sb2
Space group P-3m1 (No. 164), 5 atoms in the conventional cell
Cell: a = 4.690 Å, c = 7.787 Å
Sr ×1 at 0.0000 0.0000 0.0000
Mg ×2 at 0.6667 0.3333 0.3718
Sb ×2 at 0.3333 0.6667 0.2564
Volume 148.3 Å³ per formula unit, formation energy −0.923 eV/atom

Li3Ga14
Space group R3m (No. 160), 51 atoms in the conventional cell
Cell: a = 8.359 Å, c = 16.765 Å
Li ×9 at 0.2708 0.1354 0.2537
Ga ×9 at 0.7872 0.8936 0.3893
Ga ×9 at 0.2088 0.1044 0.6221
Ga ×3 at 0.0000 0.0000 0.0820
Ga ×3 at 0.0000 0.0000 0.9287
Ga ×9 at 0.6538 0.8269 0.5335
Ga ×9 at 0.3464 0.1732 0.4731
Volume 338.1 Å³ per formula unit, formation energy −0.139 eV/atom

KEuBiNbO6
Space group P1 (No. 1), 40 atoms in the conventional cell
Cell: a = 8.178 Å, b = 8.461 Å, c = 8.550 Å, α = 91.29 °, β = 90.79 °, γ = 92.83 °
K ×1 at 0.4797 0.9808 0.4814
K ×1 at 0.5177 0.4885 0.0024
K ×1 at 0.0218 0.4605 0.0062
K ×1 at 0.9720 0.0168 0.5257
Eu ×1 at 0.9910 0.5488 0.4896
Eu ×1 at 0.4890 0.0270 0.9481
Eu ×1 at 0.0483 0.0091 0.9704
Eu ×1 at 0.4987 0.5180 0.4476
Nb ×1 at 0.7499 0.2752 0.7449
Nb ×1 at 0.2530 0.7396 0.7579
Nb ×1 at 0.2509 0.2362 0.2524
Nb ×1 at 0.7687 0.7677 0.2431
Bi ×1 at 0.2430 0.7590 0.2106
Bi ×1 at 0.7588 0.2567 0.2347
Bi ×1 at 0.7569 0.7312 0.7530
Bi ×1 at 0.2657 0.2806 0.7246
O ×1 at 0.9506 0.1887 0.8044
O ×1 at 0.0069 0.7624 0.6899
O ×1 at 0.0308 0.1929 0.1644
O ×1 at 0.0074 0.7652 0.3207
O ×1 at 0.6235 0.0823 0.7255
O ×1 at 0.7367 0.9563 0.3342
O ×1 at 0.2530 0.9709 0.7842
O ×1 at 0.2964 0.0011 0.1505
O ×1 at 0.6838 0.2308 0.9939
O ×1 at 0.3017 0.2441 0.9692
O ×1 at 0.8068 0.8451 0.0407
O ×1 at 0.1380 0.7459 0.9874
O ×1 at 0.5069 0.3787 0.6771
O ×1 at 0.4504 0.7530 0.8726
O ×1 at 0.4867 0.3017 0.2719
O ×1 at 0.5475 0.6867 0.2401
O ×1 at 0.7842 0.4997 0.8206
O ×1 at 0.8208 0.5051 0.2496
O ×1 at 0.1718 0.5096 0.7392
O ×1 at 0.2084 0.4480 0.3306
O ×1 at 0.8262 0.3215 0.5433
O ×1 at 0.2328 0.1405 0.4335
O ×1 at 0.7331 0.6619 0.5107
O ×1 at 0.3304 0.7124 0.5528
Volume 147.7 Å³ per formula unit, formation energy −2.441 eV/atom

LiY2Ir
Space group Fm-3m (No. 225), 16 atoms in the conventional cell
Cell: a = 6.916 Å
Li ×4 at 0.5000 0.5000 0.5000
Y ×8 at 0.7500 0.2500 0.2500
Ir ×4 at 0.0000 0.0000 0.0000
Volume 82.7 Å³ per formula unit, formation energy −0.522 eV/atom

Mg4Si3
Space group P-1 (No. 2), 14 atoms in the conventional cell
Cell: a = 4.347 Å, b = 7.007 Å, c = 9.468 Å, α = 79.20 °, β = 81.57 °, γ = 89.07 °
Mg ×2 at 0.1043 0.0012 0.2638
Mg ×2 at 0.5637 0.7790 0.5292
Mg ×2 at 0.3178 0.3794 0.7633
Mg ×2 at 0.7335 0.3229 0.0430
Si ×2 at 0.2690 0.0619 0.9520
Si ×2 at 0.8121 0.6015 0.7863
Si ×2 at 0.8668 0.3917 0.5990
Volume 140.1 Å³ per formula unit, formation energy 0.032 eV/atom

Li7Mn5O12
Space group P-1 (No. 2), 48 atoms in the conventional cell
Cell: a = 4.984 Å, b = 5.883 Å, c = 14.711 Å, α = 94.07 °, β = 96.68 °, γ = 103.75 °
Li ×2 at 0.2707 0.5181 0.7546
Li ×2 at 0.2530 0.9993 0.7520
Li ×1 at 0.5000 0.5000 0.5000
Li ×1 at 0.0000 0.5000 0.0000
Li ×2 at 0.0682 0.1500 0.5800
Li ×2 at 0.5848 0.1724 0.0788
Li ×2 at 0.0938 0.6645 0.5805
Li ×2 at 0.5958 0.6620 0.0801
Mn ×1 at 0.0000 0.0000 0.0000
Mn ×2 at 0.3376 0.6712 0.3351
Mn ×2 at 0.8436 0.6674 0.8354
Mn ×1 at 0.5000 0.0000 0.5000
Mn ×2 at 0.3371 0.1785 0.3353
Mn ×2 at 0.8376 0.1742 0.8362
O ×2 at 0.5604 0.8226 0.7840
O ×2 at 0.0845 0.8630 0.2931
O ×2 at 0.5538 0.3198 0.7866
O ×2 at 0.0558 0.3217 0.2913
O ×2 at 0.4142 0.5216 0.6306
O ×2 at 0.8845 0.4886 0.1301
O ×2 at 0.3837 0.9792 0.6182
O ×2 at 0.8830 0.9815 0.1187
O ×2 at 0.2286 0.1600 0.4553
O ×2 at 0.7264 0.1573 0.9546
O ×2 at 0.2395 0.7009 0.4559
O ×2 at 0.7422 0.7000 0.9559
Volume 206.9 Å³ per formula unit, formation energy −2.178 eV/atom